# Relaxed crystal structures (calculated, machine-learned potential, ±0.7 kcal/mol per atom)

### MgFe8O16
Space group P2/m (No. 10), 25 atoms in the conventional cell
Cell: a = 8.333 Å, b = 2.883 Å, c = 12.347 Å, β = 91.83 °
Mg ×1 at 0.0000 0.0000 0.0000
Fe ×2 at 0.8876 0.0000 0.2323
Fe ×2 at 0.6522 0.0000 0.6445
Fe ×2 at 0.2806 0.5000 0.5950
Fe ×2 at 0.1914 0.5000 0.1678
O ×2 at 0.8643 0.0000 0.4014
O ×2 at 0.5740 0.0000 0.3941
O ×2 at 0.8762 0.0000 0.7374
O ×2 at 0.7748 0.0000 0.9229
O ×2 at 0.2564 0.5000 0.7457
O ×2 at 0.0319 0.5000 0.8833
O ×2 at 0.3729 0.5000 0.2443
O ×2 at 0.2853 0.5000 0.4475
Volume 296.5 Å³ per formula unit, formation energy −803 kcal/mol

---

### Mg4FeO5
Space group C2/c (No. 15), 80 atoms in the conventional cell
Cell: a = 5.951 Å, b = 8.409 Å, c = 15.207 Å, β = 100.86 °
Mg ×8 at 0.3005 0.8735 0.3508
Mg ×8 at 0.8008 0.8765 0.3511
Mg ×8 at 0.1018 0.6251 0.4516
Mg ×8 at 0.1011 0.1249 0.4506
Fe ×4 at 0.0000 0.6250 0.2500
Fe ×4 at 0.0000 0.8750 0.7500
O ×4 at 0.0000 0.8816 0.2500
O ×4 at 0.0000 0.3684 0.2500
O ×8 at 0.8993 0.6257 0.5501
O ×8 at 0.8994 0.1243 0.5506
O ×8 at 0.6902 0.8750 0.6472
O ×8 at 0.1972 0.8750 0.6448
Volume 93.4 Å³ per formula unit, formation energy −640 kcal/mol

---

### MgFe3O4
Space group P-1 (No. 2), 8 atoms in the conventional cell
Cell: a = 3.005 Å, b = 3.015 Å, c = 10.034 Å, α = 96.79 °, β = 91.23 °, γ = 119.32 °
Mg ×1 at 0.0000 0.0000 0.0000
Fe ×2 at 0.7314 0.4959 0.2478
Fe ×1 at 0.5000 0.0000 0.5000
O ×2 at 0.9221 0.7508 0.6261
O ×2 at 0.6231 0.2681 0.8814
Volume 78.4 Å³ per formula unit, formation energy −334 kcal/mol

---

### MgFe2O4
Space group P3m1 (No. 156), 42 atoms in the conventional cell
Cell: a = 5.941 Å, c = 14.542 Å
Mg ×1 at 0.6667 0.3333 0.9549
Mg ×1 at 0.3333 0.6667 0.6242
Mg ×1 at 0.3333 0.6667 0.9973
Mg ×1 at 0.0000 0.0000 0.2916
Mg ×1 at 0.6667 0.3333 0.7108
Mg ×1 at 0.3333 0.6667 0.3743
Fe ×3 at 0.1692 0.3384 0.8343
Fe ×3 at 0.8335 0.6670 0.5007
Fe ×1 at 0.0000 0.0000 0.6681
Fe ×3 at 0.5012 0.0024 0.1664
Fe ×1 at 0.6667 0.3333 0.3344
Fe ×1 at 0.0000 0.0000 0.0432
O ×3 at 0.0236 0.5118 0.9102
O ×1 at 0.3333 0.6667 0.7585
O ×3 at 0.8484 0.6968 0.7543
O ×3 at 0.6941 0.8470 0.5797
O ×1 at 0.0000 0.0000 0.9134
O ×1 at 0.0000 0.0000 0.4266
O ×3 at 0.5134 0.0268 0.4199
O ×3 at 0.3614 0.1807 0.2464
O ×1 at 0.6667 0.3333 0.5740
O ×1 at 0.6667 0.3333 0.0924
O ×3 at 0.1736 0.3473 0.0877
O ×1 at 0.3333 0.6667 0.2376
Volume 74.1 Å³ per formula unit, formation energy −341 kcal/mol


# Relaxed crystal structures (±0.03 eV per atom)

Mg10FeO11
Space group P-1 (No. 2), 22 atoms in the conventional cell
Cell: a = 5.146 Å, b = 6.621 Å, c = 6.646 Å, α = 107.53 °, β = 97.42 °, γ = 104.83 °
Mg ×2 at 0.0437 0.1813 0.4087; neighbours 6 O at 2.09–2.12 Å
Mg ×2 at 0.5913 0.3628 0.3170; neighbours 6 O at 2.08–2.11 Å
Mg ×2 at 0.1344 0.5444 0.2268; neighbours 6 O at 2.09–2.11 Å
Mg ×2 at 0.2265 0.9094 0.0475; neighbours 6 O at 2.07–2.11 Å
Mg ×2 at 0.6798 0.7271 0.1342; neighbours 6 O at 2.07–2.11 Å
Fe ×1 at 0.5000 0.0000 0.5000; neighbours 6 O at 2.10–2.15 Å
O ×1 at 0.0000 0.5000 0.5000; neighbours 6 Mg at 2.09 Å
O ×2 at 0.4556 0.3198 0.5914; neighbours 5 Mg at 2.09–2.12 Å, 1 Fe at 2.10 Å
O ×2 at 0.0810 0.8604 0.3145; neighbours 5 Mg at 2.07–2.10 Å, 1 Fe at 2.15 Å
O ×2 at 0.1829 0.2279 0.1380; neighbours 6 Mg at 2.09–2.11 Å
O ×2 at 0.6389 0.0469 0.2221; neighbours 5 Mg at 2.07–2.10 Å, 1 Fe at 2.14 Å
O ×2 at 0.2730 0.5912 0.9558; neighbours 6 Mg at 2.09–2.10 Å
Volume 203.4 Å³ per formula unit, formation energy -65.26 eV per formula unit

MgFe2O4
Space group P1 (No. 1), 98 atoms in the conventional cell
Cell: a = 5.899 Å, b = 5.900 Å, c = 33.915 Å, α = 90.07 °, β = 94.92 °, γ = 119.94 °
Mg: neighbours 4 to 6 O at 1.94–2.09 Å
Fe: neighbours 4 to 6 O at 1.87–2.09 Å
O: neighbours 1 to 4 Fe at 1.87–2.09 Å, 0 to 3 Mg at 1.94–2.09 Å
Volume 72.7 Å³ per formula unit, formation energy -14.86 eV per formula unit

MgFe2O5
Space group P-1 (No. 2), 16 atoms in the conventional cell
Cell: a = 3.242 Å, b = 5.057 Å, c = 11.425 Å, α = 92.71 °, β = 91.13 °, γ = 90.48 °
Mg ×2 at 0.2335 0.1070 0.2780; neighbours 6 O at 2.07–2.16 Å
Fe ×2 at 0.7515 0.5317 0.1058; neighbours 5 O at 1.74–1.99 Å
Fe ×2 at 0.2580 0.4384 0.6043; neighbours 5 O at 1.83–2.04 Å
O ×2 at 0.2740 0.6354 0.7599; neighbours 2 Fe at 1.79–2.00 Å, 2 Mg at 2.12–2.16 Å
O ×2 at 0.2633 0.3556 0.0505; neighbours 3 Fe at 1.89–1.99 Å
O ×2 at 0.2430 0.3732 0.4269; neighbours 3 Fe at 1.92–2.04 Å, 1 Mg at 2.12 Å
O ×2 at 0.7303 0.8954 0.3401; neighbours 1 Fe at 1.83 Å, 2 Mg at 2.07–2.10 Å
O ×2 at 0.0826 0.1637 0.8325; neighbours 1 Fe at 1.74 Å, 1 Mg at 2.07 Å
Volume 93.5 Å³ per formula unit, formation energy -12.66 eV per formula unit

Mg3Fe2O5
Space group C2/m (No. 12), 20 atoms in the conventional cell
Cell: a = 9.526 Å, b = 4.182 Å, c = 6.716 Å, β = 134.76 °
Mg ×4 at 0.7045 0.0000 0.8036; neighbours 6 O at 2.09–2.12 Å
Mg ×2 at 0.0000 0.5000 0.0000; neighbours 6 O at 2.07–2.14 Å
Fe ×4 at 0.4012 0.5000 0.5972; neighbours 6 O at 2.09–2.21 Å
O ×4 at 0.4068 0.0000 0.6024; neighbours 3 Fe at 2.09–2.21 Å, 3 Mg at 2.11–2.14 Å
O ×4 at 0.7111 0.5000 0.8128; neighbours 4 Mg at 2.07–2.09 Å, 2 Fe at 2.14–2.19 Å
O ×2 at 0.0000 0.0000 0.0000; neighbours 4 Mg at 2.09–2.11 Å, 2 Fe at 2.15 Å
Volume 95.0 Å³ per formula unit, formation energy -24.21 eV per formula unit

MgFeO3
Space group R3 (No. 146), 30 atoms in the conventional cell
Cell: a = 5.001 Å, c = 13.553 Å
Mg ×3 at 0.6667 0.3333 0.1908; neighbours 6 O at 2.00–2.17 Å
Mg ×3 at 0.0000 0.0000 0.1416; neighbours 6 O at 2.04–2.12 Å
Fe ×3 at 0.3333 0.6667 0.3130; neighbours 6 O at 1.93–2.09 Å
Fe ×3 at 0.3333 0.6667 0.0131; neighbours 6 O at 1.82–1.91 Å
O ×9 at 0.7059 0.9958 0.2555; neighbours 2 Fe at 1.91–1.93 Å, 2 Mg at 2.00–2.12 Å
O ×9 at 0.3738 0.9999 0.0806; neighbours 2 Fe at 1.82–2.09 Å, 2 Mg at 2.04–2.17 Å
Volume 48.9 Å³ per formula unit, formation energy -10.07 eV per formula unit
Same arrangement of atoms: ZnFeO3

MgFe2O4
Space group Cm (No. 8), 140 atoms in the conventional cell
Cell: a = 10.240 Å, b = 5.913 Å, c = 24.356 Å, β = 98.02 °
Mg ×2 at 0.6700 0.0000 0.0234; neighbours 4 O at 1.95–1.97 Å
Mg ×2 at 0.5704 0.5000 0.2245; neighbours 4 O at 1.95–1.97 Å
Mg ×2 at 0.9709 0.5000 0.4259; neighbours 4 O at 1.95–1.98 Å
Mg ×2 at 0.6983 0.5000 0.0997; neighbours 6 O at 2.04–2.08 Å
Mg ×2 at 0.9994 0.0000 0.5006; neighbours 6 O at 2.03–2.08 Å
Mg ×2 at 0.5984 0.0000 0.3003; neighbours 6 O at 2.04–2.08 Å
Mg ×2 at 0.9002 0.5000 0.6997; neighbours 6 O at 2.05–2.07 Å
Mg ×2 at 0.7002 0.5000 0.5999; neighbours 6 O at 2.06–2.08 Å
Mg ×2 at 0.7994 0.0000 0.8990; neighbours 6 O at 2.03–2.08 Å
Mg ×2 at 0.6002 0.0000 0.7993; neighbours 6 O at 2.05–2.08 Å
Fe ×2 at 0.5009 0.5000 0.0015; neighbours 6 O at 1.96–2.07 Å
Fe ×4 at 0.9517 0.7546 0.0996; neighbours 6 O at 1.96–2.07 Å
Fe ×2 at 0.9009 0.5000 0.2018; neighbours 6 O at 1.96–2.07 Å
Fe ×4 at 0.3520 0.7549 0.3002; neighbours 6 O at 1.97–2.07 Å
Fe ×2 at 0.8010 0.0000 0.4024; neighbours 6 O at 1.96–2.08 Å
Fe ×4 at 0.7508 0.2484 0.5006; neighbours 6 O at 1.97–2.04 Å
Fe ×2 at 0.7290 0.0000 0.1757; neighbours 4 O at 1.89–1.92 Å
Fe ×2 at 0.8719 0.0000 0.6268; neighbours 4 O at 1.88–1.91 Å
Fe ×2 at 0.6290 0.5000 0.3756; neighbours 4 O at 1.89–1.92 Å
Fe ×2 at 0.7713 0.5000 0.8248; neighbours 4 O at 1.87–1.90 Å
Fe ×4 at 0.6502 0.7500 0.6996; neighbours 6 O at 1.98–2.04 Å
Fe ×2 at 0.5287 0.0000 0.5738; neighbours 4 O at 1.88–1.91 Å
Fe ×4 at 0.5513 0.7528 0.8989; neighbours 6 O at 1.96–2.07 Å
Fe ×2 at 0.9287 0.0000 0.7737; neighbours 4 O at 1.88–1.92 Å
Fe ×2 at 0.8290 0.5000 0.9752; neighbours 4 O at 1.89–1.93 Å
O ×4 at 0.5897 0.7321 0.0509; neighbours 2 Mg at 1.95–2.04 Å, 2 Fe at 1.96 Å
O ×2 at 0.5432 0.5000 0.1437; neighbours 2 Mg at 1.95–2.04 Å, 2 Fe at 1.96 Å
O ×2 at 0.8600 0.0000 0.0512; neighbours 1 Mg at 1.97 Å, 3 Fe at 2.01 Å
O ×2 at 0.5431 0.0000 0.1490; neighbours 4 Fe at 1.92–2.07 Å
O ×4 at 0.9898 0.7315 0.2515; neighbours 2 Mg at 1.95–2.04 Å, 2 Fe at 1.96 Å
O ×2 at 0.8545 0.5000 0.0538; neighbours 3 Fe at 1.89–2.05 Å, 1 Mg at 2.08 Å
O ×4 at 0.8071 0.7379 0.1493; neighbours 3 Fe at 1.90–2.05 Å, 1 Mg at 2.07 Å
O ×2 at 0.9435 0.5000 0.3447; neighbours 2 Mg at 1.96–2.04 Å, 2 Fe at 1.97 Å
O ×2 at 0.7606 0.5000 0.2519; neighbours 1 Mg at 1.97 Å, 3 Fe at 2.01 Å
O ×2 at 0.9431 0.0000 0.3494; neighbours 4 Fe at 1.92–2.08 Å
O ×4 at 0.3893 0.7300 0.4523; neighbours 2 Mg at 1.95–2.03 Å, 2 Fe at 1.96 Å
O ×2 at 0.7548 0.0000 0.2543; neighbours 3 Fe at 1.89–2.05 Å, 1 Mg at 2.08 Å
O ×4 at 0.2073 0.7376 0.3496; neighbours 3 Fe at 1.89–2.05 Å, 1 Mg at 2.07 Å
O ×2 at 0.8460 0.0000 0.5484; neighbours 3 Fe at 1.89–2.04 Å, 1 Mg at 2.08 Å
O ×2 at 0.6623 0.0000 0.4526; neighbours 1 Mg at 1.98 Å, 3 Fe at 2.00 Å
O ×4 at 0.7930 0.7407 0.6524; neighbours 2 Fe at 1.88–1.98 Å, 2 Mg at 2.05 Å
O ×2 at 0.8441 0.5000 0.5476; neighbours 3 Fe at 1.91–2.03 Å, 1 Mg at 2.08 Å
O ×4 at 0.6067 0.7415 0.5477; neighbours 2 Fe at 1.88–1.99 Å, 2 Mg at 2.05 Å
O ×2 at 0.6545 0.5000 0.4538; neighbours 3 Fe at 1.89–2.04 Å, 1 Mg at 2.08 Å
O ×2 at 0.7457 0.5000 0.7461; neighbours 3 Fe at 1.90–2.03 Å, 1 Mg at 2.07 Å
O ×2 at 0.5572 0.5000 0.6525; neighbours 3 Fe at 1.91–2.03 Å, 1 Mg at 2.08 Å
O ×2 at 0.7437 0.0000 0.7475; neighbours 3 Fe at 1.91–2.04 Å, 1 Mg at 2.07 Å
O ×4 at 0.1936 0.7427 0.8514; neighbours 2 Fe at 1.87–1.98 Å, 2 Mg at 2.06 Å
O ×4 at 0.0072 0.7415 0.7475; neighbours 2 Fe at 1.88–2.00 Å, 2 Mg at 2.05 Å
O ×2 at 0.5546 0.0000 0.6532; neighbours 3 Fe at 1.91–2.03 Å, 1 Mg at 2.07 Å
O ×2 at 0.6433 0.0000 0.9420; neighbours 2 Fe at 1.96 Å, 2 Mg at 1.96–2.03 Å
O ×2 at 0.9552 0.5000 0.8515; neighbours 3 Fe at 1.90–2.03 Å, 1 Mg at 2.08 Å
O ×2 at 0.6429 0.5000 0.9488; neighbours 4 Fe at 1.93–2.07 Å
O ×4 at 0.4077 0.7378 0.9490; neighbours 3 Fe at 1.90–2.05 Å, 1 Mg at 2.08 Å
O ×2 at 0.9549 0.0000 0.8534; neighbours 3 Fe at 1.92–2.03 Å, 1 Mg at 2.06 Å
Volume 73.0 Å³ per formula unit, formation energy -14.84 eV per formula unit